Li5Fe4O8 polymorphs (computed, machine-learned potential, ±3 kcal/mol)

A) P3m1, 146.5 Å³ per formula unit, relative energy 0.0 kcal/mol; a = 5.893 Å, c = 9.743 Å
   Li: 4 to 6 O at 1.83–2.38 Å
   Fe: 6 O at 2.03–2.11 Å
   O: 3 to 4 Li at 1.83–2.38 Å, 3 Fe at 2.03–2.11 Å

B) R3m, 149.3 Å³ per formula unit, relative energy 7.5 kcal/mol; a = 5.932 Å, c = 14.700 Å
   Li: 4 to 6 O at 1.76–2.43 Å
   Fe: 6 O at 1.99–2.10 Å
   O: 3 to 4 Li at 1.76–2.43 Å, 3 Fe at 1.99–2.10 Å